Crystal structures (computed, machine-learned potential, ±0.05 eV/atom)

### Bi3Te2Cl10
Space group P-1 (No. 2), 30 atoms in the conventional cell
Cell: a = 6.312 Å, b = 10.597 Å, c = 14.885 Å, α = 102.74 °, β = 94.92 °, γ = 103.59 °
Bi ×2; neighbours 6 Cl at 2.47–3.30 Å
Bi ×2; neighbours 6 Cl at 2.53–3.14 Å
Bi ×2; neighbours 6 Cl at 2.48–3.34 Å
Te ×2; neighbours 2 Te at 2.68 Å
Te ×2; neighbours 2 Te at 2.68 Å
Cl ×2; neighbours 2 Bi at 2.53–3.08 Å
Cl ×2; neighbours 1 Bi at 2.51 Å
Cl ×2; neighbours 2 Bi at 2.50–3.14 Å
Cl ×2; neighbours 1 Bi at 2.47 Å
Cl ×2; neighbours 3 Bi at 2.70–3.34 Å
Cl ×2; neighbours 2 Bi at 2.58–3.01 Å
Cl ×2; neighbours 2 Bi at 2.48–3.30 Å
Cl ×2; neighbours 1 Bi at 2.48 Å
Cl ×2; neighbours 3 Bi at 2.68–3.29 Å
Cl ×2; neighbours 1 Bi at 2.58 Å
Volume 467.0 Å³ per formula unit, formation energy -0.813 eV/atom

### BiTeCl
Space group P6_3mc (No. 186), 6 atoms in the conventional cell
Cell: a = 4.231 Å, c = 12.324 Å
Bi ×2; neighbours 3 Cl at 2.98 Å, 3 Te at 3.00 Å
Te ×2; neighbours 3 Bi at 3.00 Å
Cl ×2; neighbours 3 Bi at 2.98 Å
Volume 95.5 Å³ per formula unit, formation energy -0.566 eV/atom

### Tl3BiCl6
Space group P4_2/m (No. 84), 20 atoms in the conventional cell
Cell: a = 8.846 Å, c = 7.373 Å
Tl ×2; neighbours 8 Cl at 3.21–3.27 Å
Tl ×4; neighbours 6 Cl at 3.07–3.43 Å
Bi ×2; neighbours 6 Cl at 2.69 Å
Cl ×8; neighbours 1 Bi at 2.69 Å, 4 Tl at 3.21–3.43 Å
Cl ×4; neighbours 1 Bi at 2.70 Å, 2 Tl at 3.07–3.14 Å
Volume 288.5 Å³ per formula unit, formation energy -1.069 eV/atom

### BiW6Cl15
Space group P2_1/c (No. 14), 88 atoms in the conventional cell
Cell: a = 13.444 Å, b = 12.241 Å, c = 15.327 Å, β = 118.43 °
Bi ×4; neighbours 6 Cl at 2.46–3.09 Å
W ×4; neighbours 5 Cl at 2.46–2.51 Å, 4 W at 2.60–2.62 Å
W ×4; neighbours 5 Cl at 2.46–2.49 Å, 4 W at 2.60–2.62 Å
W ×4; neighbours 5 Cl at 2.41–2.50 Å, 4 W at 2.60 Å
W ×4; neighbours 5 Cl at 2.42–2.50 Å, 4 W at 2.61 Å
W ×4; neighbours 5 Cl at 2.45–2.50 Å, 4 W at 2.60 Å
W ×4; neighbours 5 Cl at 2.47–2.52 Å, 4 W at 2.60 Å
Cl ×4; neighbours 1 Bi at 2.48 Å
Cl ×4; neighbours 1 Bi at 2.46 Å
Cl ×4; neighbours 3 W at 2.45–2.48 Å
Cl ×4; neighbours 3 W at 2.47–2.50 Å
Cl ×4; neighbours 3 W at 2.46–2.50 Å
Cl ×4; neighbours 3 W at 2.47 Å
Cl ×4; neighbours 3 W at 2.46–2.49 Å
Cl ×4; neighbours 3 W at 2.48 Å
Cl ×4; neighbours 3 W at 2.49 Å
Cl ×4; neighbours 3 W at 2.47–2.49 Å
Cl ×4; neighbours 2 W at 2.51 Å
Cl ×4; neighbours 1 W at 2.47 Å, 1 Bi at 2.78 Å
Cl ×4; neighbours 1 W at 2.41 Å, 1 Bi at 3.02 Å
Cl ×4; neighbours 1 W at 2.42 Å, 1 Bi at 3.09 Å
Cl ×4; neighbours 1 W at 2.45 Å, 1 Bi at 2.83 Å
Volume 554.5 Å³ per formula unit, formation energy -0.878 eV/atom

### Co3Bi
Space group I4/mmm (No. 139), 8 atoms in the conventional cell
Cell: a = 3.849 Å, c = 7.380 Å
Co ×4; neighbours 4 Bi at 2.67 Å, 8 Co at 2.67–2.72 Å
Co ×2; neighbours 8 Co at 2.67 Å, 4 Bi at 2.72 Å
Bi ×2; neighbours 12 Co at 2.67–2.72 Å
Volume 54.7 Å³ per formula unit, formation energy 0.407 eV/atom
Same arrangement of atoms: KCa3, PmSm3, Ba3Tm, Ac3Ce

### CoBi3
Space group Pnma (No. 62), 16 atoms in the conventional cell
Cell: a = 8.793 Å, b = 4.058 Å, c = 11.426 Å
Co ×4; neighbours 2 Co at 2.65 Å, 7 Bi at 2.68–2.78 Å
Bi ×4; neighbours 3 Co at 2.70–2.78 Å, 7 Bi at 3.36–3.67 Å
Bi ×4; neighbours 3 Co at 2.68–2.76 Å, 9 Bi at 3.36–3.67 Å
Bi ×4; neighbours 1 Co at 2.70 Å, 8 Bi at 3.41–3.66 Å
Volume 101.9 Å³ per formula unit, formation energy 0.074 eV/atom

### Dy12Co5Bi
Space group Immm (No. 71), 36 atoms in the conventional cell
Cell: a = 9.238 Å, b = 9.343 Å, c = 9.914 Å
Dy ×8; neighbours 4 Co at 2.87–3.11 Å, 10 Dy at 3.39–4.04 Å, 1 Bi at 3.59 Å
Dy ×8; neighbours 3 Co at 2.67–2.85 Å, 10 Dy at 3.38–3.61 Å, 1 Bi at 3.40 Å
Dy ×8; neighbours 3 Co at 2.65–3.32 Å, 1 Bi at 3.32 Å, 12 Dy at 3.38–4.78 Å
Co ×4; neighbours 8 Dy at 2.65–3.06 Å, 2 Co at 2.72–3.31 Å
Co ×4; neighbours 1 Co at 2.25 Å, 8 Dy at 2.67–3.32 Å
Co ×2; neighbours 8 Dy at 2.82–3.11 Å, 2 Co at 3.31 Å
Bi ×2; neighbours 12 Dy at 3.32–3.59 Å
Volume 427.8 Å³ per formula unit, formation energy -0.292 eV/atom

### Er5CoBi2
Space group Pnma (No. 62), 32 atoms in the conventional cell
Cell: a = 12.051 Å, b = 8.793 Å, c = 7.819 Å
Er ×4; neighbours 2 Co at 2.66–4.03 Å, 4 Bi at 3.13–3.15 Å, 12 Er at 3.37–4.41 Å
Er ×4; neighbours 1 Co at 2.64 Å, 4 Bi at 3.18–3.23 Å, 12 Er at 3.61–4.41 Å
Er ×4; neighbours 1 Co at 2.89 Å, 4 Bi at 3.11 Å, 10 Er at 3.37–4.48 Å
Er ×8; neighbours 2 Co at 2.77–2.83 Å, 10 Er at 3.25–4.14 Å, 3 Bi at 3.29–3.48 Å
Co ×4; neighbours 8 Er at 2.64–4.03 Å
Bi ×8; neighbours 9 Er at 3.11–3.48 Å
Volume 207.1 Å³ per formula unit, formation energy -0.666 eV/atom

Crystal structures (±1.2 kcal/mol per atom)

CoFe4Bi5O15
Space group P1 (No. 1), 25 atoms in the conventional cell
Cell: a = 3.760 Å, b = 6.097 Å, c = 14.434 Å, α = 88.71 °, β = 88.74 °, γ = 88.29 °
Fe ×1 at 0.5109 0.7507 0.4118; neighbours 5 O at 1.84–2.00 Å
Fe ×1 at 0.5105 0.3422 0.6106; neighbours 5 O at 1.83–2.02 Å
Fe ×1 at 0.5142 0.9499 0.8123; neighbours 5 O at 1.84–2.01 Å
Fe ×1 at 0.5150 0.5513 0.0130; neighbours 5 O at 1.84–2.02 Å
Co ×1 at 0.5131 0.1393 0.2100; neighbours 5 O at 1.75–2.03 Å
Bi ×1 at 0.9812 0.9891 0.0041; neighbours 7 O at 2.18–2.87 Å
Bi ×1 at 0.9517 0.5778 0.2101; neighbours 7 O at 2.17–2.83 Å
Bi ×1 at 0.9665 0.1845 0.4048; neighbours 7 O at 2.19–2.88 Å
Bi ×1 at 0.9479 0.7845 0.6059; neighbours 6 O at 2.16–2.70 Å
Bi ×1 at 0.9421 0.3925 0.8066; neighbours 7 O at 2.16–2.88 Å
O ×1 at 0.0109 0.2297 0.2413; neighbours 2 Co at 2.00–2.03 Å, 2 Bi at 2.17–2.37 Å
O ×1 at 0.0104 0.8309 0.4363; neighbours 2 Fe at 1.96–2.00 Å, 2 Bi at 2.20–2.47 Å
O ×1 at 0.0110 0.4296 0.6362; neighbours 2 Fe at 1.97–2.02 Å, 2 Bi at 2.20–2.47 Å
O ×1 at 0.0134 0.0326 0.8414; neighbours 2 Fe at 1.97–2.01 Å, 2 Bi at 2.25–2.36 Å
O ×1 at 0.0132 0.6384 0.0350; neighbours 2 Fe at 1.97–2.00 Å, 2 Bi at 2.18–2.55 Å
O ×1 at 0.5131 0.0361 0.3408; neighbours 1 Co at 1.98 Å, 1 Fe at 2.00 Å, 2 Bi at 2.19–2.40 Å
O ×1 at 0.5176 0.6278 0.5388; neighbours 2 Fe at 1.97–2.01 Å, 2 Bi at 2.16–2.50 Å
O ×1 at 0.5236 0.2257 0.7386; neighbours 2 Fe at 1.96 Å, 2 Bi at 2.16–2.57 Å
O ×1 at 0.5161 0.8415 0.9422; neighbours 2 Fe at 1.97–2.02 Å, 2 Bi at 2.21–2.35 Å
O ×1 at 0.5213 0.4255 0.1387; neighbours 1 Fe at 1.95 Å, 1 Co at 2.01 Å, 2 Bi at 2.18–2.52 Å
O ×1 at 0.5361 0.9256 0.1309; neighbours 1 Co at 1.75 Å, 3 Bi at 2.48–2.83 Å
O ×1 at 0.5432 0.5305 0.3270; neighbours 1 Fe at 1.84 Å, 3 Bi at 2.28–2.83 Å
O ×1 at 0.5464 0.1146 0.5305; neighbours 1 Fe at 1.83 Å, 3 Bi at 2.42–2.88 Å
O ×1 at 0.5596 0.7209 0.7319; neighbours 1 Fe at 1.84 Å, 2 Bi at 2.34–2.65 Å
O ×1 at 0.5456 0.3367 0.9256; neighbours 1 Fe at 1.84 Å, 3 Bi at 2.28–2.88 Å
Volume 330.6 Å³ per formula unit, formation energy −794 kcal/mol

CoFeBi2O6
Space group P4mm (No. 99), 10 atoms in the conventional cell
Cell: a = 3.708 Å, c = 9.475 Å
Fe ×1 at 0.5000 0.5000 0.7889; neighbours 5 O at 1.79–2.00 Å
Co ×1 at 0.5000 0.5000 0.2864; neighbours 5 O at 1.75–1.99 Å
Bi ×1 at 0.0000 0.0000 0.0057; neighbours 8 O at 2.27–2.77 Å
Bi ×1 at 0.0000 0.0000 0.5000; neighbours 8 O at 2.26–2.79 Å
O ×1 at 0.5000 0.5000 0.1012; neighbours 1 Co at 1.75 Å, 4 Bi at 2.77 Å
O ×1 at 0.5000 0.5000 0.5997; neighbours 1 Fe at 1.79 Å, 4 Bi at 2.79 Å
O ×2 at 0.0000 0.5000 0.3632; neighbours 2 Co at 1.99 Å, 2 Bi at 2.26 Å
O ×2 at 0.0000 0.5000 0.8678; neighbours 2 Fe at 2.00 Å, 2 Bi at 2.27 Å
Volume 130.2 Å³ per formula unit, formation energy −298 kcal/mol

Tb12FeCoBi4
Space group Pmm2 (No. 25), 18 atoms in the conventional cell
Cell: a = 4.102 Å, b = 14.355 Å, c = 8.287 Å
Tb ×2 at 0.5000 0.7006 0.8092; neighbours 4 Bi at 3.26 Å, 1 Co at 3.33 Å, 12 Tb at 3.54–4.40 Å
Tb ×2 at 0.5000 0.1991 0.3113; neighbours 4 Bi at 3.26 Å, 1 Fe at 3.30 Å, 12 Tb at 3.53–4.40 Å
Tb ×2 at 0.0000 0.6170 0.1266; neighbours 2 Co at 2.82 Å, 2 Bi at 3.25 Å, 10 Tb at 3.36–4.10 Å
Tb ×2 at 0.0000 0.1173 0.6280; neighbours 2 Fe at 2.83 Å, 2 Bi at 3.25 Å, 10 Tb at 3.37–4.10 Å
Tb ×1 at 0.0000 0.0000 0.2757; neighbours 2 Fe at 2.83 Å, 2 Bi at 3.25 Å, 10 Tb at 3.37–4.10 Å
Tb ×1 at 0.0000 0.5000 0.7759; neighbours 2 Co at 2.83 Å, 2 Bi at 3.25 Å, 10 Tb at 3.36–4.10 Å
Tb ×1 at 0.5000 0.5000 0.4098; neighbours 4 Bi at 3.26 Å, 1 Co at 3.31 Å, 12 Tb at 3.54–4.40 Å
Tb ×1 at 0.5000 0.0000 0.9096; neighbours 4 Bi at 3.26 Å, 1 Fe at 3.31 Å, 12 Tb at 3.53–4.39 Å
Fe ×1 at 0.5000 0.0000 0.5103; neighbours 9 Tb at 2.83–3.31 Å
Co ×1 at 0.5000 0.5000 0.0104; neighbours 9 Tb at 2.82–3.33 Å
Bi ×2 at 0.0000 0.8331 0.0107; neighbours 9 Tb at 3.25–3.26 Å
Bi ×2 at 0.0000 0.3335 0.5095; neighbours 9 Tb at 3.25 Å
Volume 488.0 Å³ per formula unit, formation energy −237 kcal/mol

Ho5CoBi2
Space group Pnma (No. 62), 32 atoms in the conventional cell
Cell: a = 12.066 Å, b = 8.833 Å, c = 7.842 Å
Ho ×4 at 0.2963 0.7500 0.8464; neighbours 2 Co at 2.67–4.05 Å, 4 Bi at 3.15 Å, 12 Ho at 3.38–4.43 Å
Ho ×4 at 0.1916 0.7500 0.3834; neighbours 1 Co at 2.65 Å, 4 Bi at 3.19–3.23 Å, 12 Ho at 3.63–4.43 Å
Ho ×8 at 0.4357 0.5416 0.1774; neighbours 2 Co at 2.77–2.85 Å, 10 Ho at 3.27–4.14 Å, 3 Bi at 3.29–3.47 Å
Ho ×4 at 0.5023 0.7500 0.5540; neighbours 1 Co at 2.91 Å, 4 Bi at 3.12 Å, 10 Ho at 3.38–4.50 Å
Co ×4 at 0.0111 0.7500 0.5748; neighbours 8 Ho at 2.65–4.05 Å
Bi ×8 at 0.1723 0.5099 0.0736; neighbours 9 Ho at 3.12–3.47 Å
Volume 208.9 Å³ per formula unit, formation energy −125 kcal/mol